Crystal structures (computed, ±0.7 kcal/mol per atom)

### ZnPrBi2O6
Space group P1 (No. 1), 20 atoms in the conventional cell
Cell: a = 5.684 Å, b = 6.641 Å, c = 8.030 Å, α = 82.79 °, β = 87.35 °, γ = 86.24 °
Pr ×1 at 0.9776 0.3522 0.9923
Pr ×1 at 0.4639 0.6366 0.4947
Zn ×1 at 0.4675 0.5920 0.0098
Zn ×1 at 0.9876 0.3588 0.5641
Bi ×1 at 0.9952 0.8361 0.7330
Bi ×1 at 0.9823 0.7587 0.2329
Bi ×1 at 0.4941 0.1410 0.2878
Bi ×1 at 0.5131 0.2178 0.7710
O ×1 at 0.8199 0.8079 0.4604
O ×1 at 0.9335 0.1412 0.7810
O ×1 at 0.8168 0.0502 0.1453
O ×1 at 0.7181 0.5736 0.1734
O ×1 at 0.6644 0.5000 0.8185
O ×1 at 0.6603 0.3183 0.5232
O ×1 at 0.3730 0.2915 0.0585
O ×1 at 0.3168 0.9111 0.6295
O ×1 at 0.3102 0.8727 0.2638
O ×1 at 0.2126 0.4560 0.7123
O ×1 at 0.1525 0.4836 0.3524
O ×1 at 0.1391 0.7008 0.9961
Volume 149.9 Å³ per formula unit, formation energy -419 kcal/mol

### ZnPrBi2O6
Space group P1 (No. 1), 40 atoms in the conventional cell
Cell: a = 8.294 Å, b = 8.412 Å, c = 8.429 Å, α = 90.44 °, β = 90.12 °, γ = 90.56 °
Pr ×1 at 0.2564 0.7524 0.2567
Pr ×1 at 0.7205 0.2509 0.2548
Pr ×1 at 0.2302 0.2540 0.7465
Pr ×1 at 0.7707 0.7687 0.7559
Zn ×1 at 0.7442 0.2522 0.7585
Zn ×1 at 0.2516 0.7509 0.7656
Zn ×1 at 0.7636 0.7732 0.2599
Zn ×1 at 0.2636 0.2657 0.2596
Bi ×1 at 0.5079 0.5121 0.5896
Bi ×1 at 0.0174 0.0603 0.0522
Bi ×1 at 0.9487 0.5332 0.0357
Bi ×1 at 0.4790 0.0353 0.0260
Bi ×1 at 0.9909 0.0611 0.4761
Bi ×1 at 0.4908 0.9985 0.5685
Bi ×1 at 0.0020 0.5608 0.5167
Bi ×1 at 0.5057 0.5710 0.0447
O ×1 at 0.7066 0.4938 0.7500
O ×1 at 0.3111 0.5023 0.7506
O ×1 at 0.7240 0.5010 0.1757
O ×1 at 0.3457 0.4862 0.2204
O ×1 at 0.4896 0.2443 0.6583
O ×1 at 0.4774 0.1392 0.2598
O ×1 at 0.5060 0.7530 0.7011
O ×1 at 0.5256 0.7713 0.2097
O ×1 at 0.8127 0.2545 0.4880
O ×1 at 0.8024 0.7216 0.4911
O ×1 at 0.1722 0.2480 0.4811
O ×1 at 0.2184 0.7119 0.4991
O ×1 at 0.7070 0.0149 0.7112
O ×1 at 0.2876 0.9916 0.7240
O ×1 at 0.8297 0.0062 0.2613
O ×1 at 0.1526 0.0021 0.2650
O ×1 at 0.9880 0.2377 0.7970
O ×1 at 0.9869 0.2812 0.1672
O ×1 at 0.0155 0.6908 0.7469
O ×1 at 0.0081 0.6451 0.2507
O ×1 at 0.6676 0.2089 0.9961
O ×1 at 0.8018 0.7550 0.0089
O ×1 at 0.2686 0.1843 0.0101
O ×1 at 0.2516 0.7550 0.0096
Volume 147.0 Å³ per formula unit, formation energy -414 kcal/mol

* * *

Crystal structures (±0.03 eV per atom)

BiReO5
Space group Pca2_1 (No. 29), 56 atoms in the conventional cell
Cell: a = 5.629 Å, b = 10.806 Å, c = 16.282 Å
Re ×4 at 0.1907 0.1358 0.4191
Re ×4 at 0.3225 0.6574 0.5765
Bi ×4 at 0.6995 0.5974 0.7636
Bi ×4 at 0.2557 0.8977 0.2316
O ×4 at 0.1249 0.0153 0.3499
O ×4 at 0.0785 0.8045 0.9478
O ×4 at 0.3742 0.3398 0.0661
O ×4 at 0.0085 0.5411 0.8169
O ×4 at 0.4163 0.0581 0.1952
O ×4 at 0.2275 0.5639 0.1636
O ×4 at 0.8421 0.9178 0.5019
O ×4 at 0.2929 0.8032 0.1055
O ×4 at 0.3208 0.5942 0.9949
O ×4 at 0.6442 0.7496 0.8675
Volume 123.8 Å³ per formula unit, formation energy -9.47 eV per formula unit

Bi3ReO8
Space group I2_13 (No. 199), 96 atoms in the conventional cell
Cell: a = 11.521 Å
Re ×8 at 0.8787 0.3787 0.1213
Bi ×24 at 0.3711 0.3798 0.1505
O ×8 at 0.9661 0.4661 0.0339
O ×24 at 0.9342 0.3710 0.2605
O ×8 at 0.7146 0.2146 0.2854
O ×12 at 0.5000 0.2500 0.2184
O ×12 at 0.0000 0.2500 0.5343
Volume 191.2 Å³ per formula unit, formation energy -16.80 eV per formula unit

BiReO3
Space group Pm-3m (No. 221), 5 atoms in the conventional cell
Cell: a = 3.980 Å
Re ×1 at 0.0000 0.0000 0.0000
Bi ×1 at 0.5000 0.5000 0.5000
O ×3 at 0.0000 0.0000 0.5000
Volume 63.1 Å³ per formula unit, formation energy -4.63 eV per formula unit

Bi12Rh12O41
Space group Imm2 (No. 44), 130 atoms in the conventional cell
Cell: a = 7.185 Å, b = 21.562 Å, c = 10.186 Å
Bi ×4 at 0.5000 0.5776 0.4925
Bi ×8 at 0.2491 0.8364 0.2471
Bi ×4 at 0.0000 0.5843 0.0077
Bi ×4 at 0.0000 0.7533 0.9909
Bi ×4 at 0.2454 0.0000 0.7613
Rh ×4 at 0.0000 0.5838 0.5017
Rh ×8 at 0.7514 0.6668 0.2487
Rh ×4 at 0.5000 0.7500 0.9999
Rh ×4 at 0.5000 0.5830 0.9999
Rh ×4 at 0.7508 0.5000 0.7526
O ×8 at 0.2104 0.5690 0.6253
O ×4 at 0.0000 0.6666 0.5845
O ×8 at 0.7920 0.7355 0.3743
O ×4 at 0.5000 0.8351 0.3749
O ×8 at 0.7936 0.5983 0.3762
O ×4 at 0.5000 0.6660 0.3318
O ×2 at 0.0000 0.0000 0.1704
O ×4 at 0.0000 0.6660 0.1661
O ×4 at 0.0000 0.8436 0.1072
O ×8 at 0.2908 0.5957 0.1267
O ×8 at 0.2921 0.7356 0.1234
O ×4 at 0.5000 0.6668 0.9177
O ×2 at 0.5000 0.0000 0.9176
O ×8 at 0.2927 0.5697 0.8753
O ×2 at 0.0000 0.5000 0.1557
O ×2 at 0.5000 0.5000 0.0808
O ×2 at 0.0000 0.5000 0.8341
Volume 789.0 Å³ per formula unit, formation energy -67.26 eV per formula unit